Crystal structure (calculated, machine-learned potential, ±0.03 eV/atom)

RbNd2I5
Space group P2_1/c (No. 14), 32 atoms in the conventional cell
Cell: a = 10.024 Å, b = 8.914 Å, c = 14.221 Å, β = 90.15 °
Rb ×4; neighbours 9 I at 3.60–4.35 Å
Nd ×4; neighbours 8 I at 3.37–3.51 Å
Nd ×4; neighbours 7 I at 3.26–3.42 Å
I ×4; neighbours 3 Nd at 3.33–3.51 Å, 2 Rb at 3.73–4.08 Å
I ×4; neighbours 4 Nd at 3.31–3.47 Å
I ×4; neighbours 3 Nd at 3.37–3.45 Å, 2 Rb at 3.66–3.76 Å
I ×4; neighbours 3 Nd at 3.37–3.42 Å, 2 Rb at 3.72–3.79 Å
I ×4; neighbours 2 Nd at 3.26–3.34 Å, 3 Rb at 3.60–4.35 Å
Volume 317.7 Å³ per formula unit, formation energy -1.608 eV/atom